Relaxed crystal structures (computed, from a machine-learned potential, ±0.9 kcal/mol per atom)

Li4WO5
Space group I4 (No. 79), 20 atoms in the conventional cell
Cell: a = 6.521 Å, c = 4.097 Å
Li ×8 at 0.5994 0.8154 0.0015; neighbours 6 O at 1.96–2.22 Å
W ×2 at 0.0000 0.0000 0.0420; neighbours 6 O at 1.84–2.26 Å
O ×8 at 0.5871 0.7738 0.4897; neighbours 1 W at 1.89 Å, 5 Li at 1.96–2.22 Å
O ×2 at 0.0000 0.0000 0.4908; neighbours 2 W at 1.84–2.26 Å, 4 Li at 2.16 Å
Volume 87.1 Å³ per formula unit, formation energy -547 kcal/mol
Same arrangement of atoms: Li4MoO5

U2Br2O
Space group P4/mmm (No. 123), 5 atoms in the conventional cell
Cell: a = 3.608 Å, c = 13.101 Å
U ×2 at 0.0000 0.0000 0.1578; neighbours 1 O at 2.07 Å, 1 Br at 2.63 Å
Br ×2 at 0.0000 0.0000 0.6416; neighbours 1 U at 2.63 Å
O ×1 at 0.0000 0.0000 0.0000; neighbours 2 U at 2.07 Å
Volume 170.5 Å³ per formula unit, formation energy -112 kcal/mol
Same arrangement of atoms: U2I2O, U2Cl2O, U2NBr2

Fe3OF5
Space group P1 (No. 1), 18 atoms in the conventional cell
Cell: a = 5.658 Å, b = 5.667 Å, c = 7.313 Å, α = 73.53 °, β = 73.44 °, γ = 71.30 °
Fe ×1 at 0.6531 0.6642 0.8462; neighbours 5 F at 1.97–2.15 Å, 1 O at 1.98 Å
Fe ×1 at 0.3351 0.3401 0.6492; neighbours 1 O at 1.83 Å, 5 F at 1.98–2.06 Å
Fe ×1 at 0.6469 0.6615 0.3270; neighbours 5 F at 2.03–2.15 Å, 1 O at 2.03 Å
Fe ×1 at 0.3377 0.3671 0.1678; neighbours 2 O at 1.82–1.89 Å, 4 F at 2.04–2.13 Å
Fe ×1 at 0.9960 0.0027 0.4950; neighbours 6 F at 1.96–2.11 Å
Fe ×1 at 0.0267 0.9807 0.0055; neighbours 1 O at 1.90 Å, 5 F at 2.04–2.18 Å
O ×1 at 0.4219 0.4228 0.3823; neighbours 3 Fe at 1.83–2.03 Å
O ×1 at 0.3049 0.6848 0.0108; neighbours 3 Fe at 1.82–1.98 Å
F ×1 at 0.0309 0.6342 0.6745; neighbours 3 Fe at 1.98–2.13 Å
F ×1 at 0.3597 0.9864 0.3151; neighbours 3 Fe at 2.03–2.10 Å
F ×1 at 0.8833 0.8902 0.3116; neighbours 3 Fe at 1.96–2.12 Å
F ×1 at 0.2500 0.2451 0.9500; neighbours 3 Fe at 2.06–2.14 Å
F ×1 at 0.5628 0.5539 0.6398; neighbours 3 Fe at 2.01–2.15 Å
F ×1 at 0.7732 0.7672 0.0324; neighbours 3 Fe at 1.97–2.09 Å
F ×1 at 0.1076 0.1160 0.6890; neighbours 3 Fe at 1.99–2.18 Å
F ×1 at 0.9735 0.3688 0.3178; neighbours 3 Fe at 2.04–2.10 Å
F ×1 at 0.6287 0.0357 0.6732; neighbours 3 Fe at 1.98–2.11 Å
F ×1 at 0.7080 0.2786 0.0128; neighbours 3 Fe at 2.04–2.15 Å
Volume 104.0 Å³ per formula unit, formation energy -479 kcal/mol